Crystal structures of Mg3H2BO5F (computed, ±7 meV/atom)

A) Pm, 106.9 Å³ per formula unit, energy above the lowest 0 meV/atom
   Mg: 4 to 6 O at 1.97–2.12 Å, 0 to 2 F at 1.98–2.03 Å
   B: 3 O at 1.38 Å
   H: 1 O at 0.96 Å
   O: 0 to 1 B at 1.38 Å, 3 Mg at 1.97–2.12 Å, 0 to 1 H at 0.96 Å
   F: 3 Mg at 1.98–2.03 Å

B) Pm, 107.0 Å³ per formula unit, energy above the lowest 3 meV/atom
   Mg: 3 to 6 O at 1.98–2.14 Å, 0 to 3 F at 1.95–2.04 Å
   B: 3 O at 1.38 Å
   H: 1 O at 0.96 Å
   O: 0 to 1 B at 1.38 Å, 3 Mg at 1.98–2.14 Å, 0 to 1 H at 0.96 Å
   F: 3 Mg at 1.95–2.04 Å

* * *

Crystal structures of Mg3H2S2O10

1) P4_12_12, 176.8 Å³ per formula unit, relative energy 0 meV/atom
   Mg: 6 O at 2.01–2.18 Å
   H: 1 O at 0.97 Å
   S: 4 O at 1.45–1.48 Å
   O: 0 to 1 S at 1.45–1.48 Å, 1 to 3 Mg at 2.01–2.18 Å, 0 to 1 H at 0.97 Å
2) C2/m, 177.0 Å³ per formula unit, relative energy 12 meV/atom
   Mg: 6 O at 2.03–2.10 Å
   H: 1 O at 0.97 Å
   S: 4 O at 1.45–1.49 Å
   O: 0 to 1 H at 0.97 Å, 1 to 3 Mg at 2.03–2.10 Å, 0 to 1 S at 1.45–1.49 Å

* * *

Crystal structures of Mg3H9B2SO13F (±19 kJ/mol)

1) P2_1/c, 285.9 Å³ per formula unit, relative energy 0.0 kJ/mol; a = 11.374 Å, b = 8.181 Å, c = 16.525 Å, β = 131.9 °
   Mg: 4 O at 1.95–2.09 Å, 1 F at 1.94–1.99 Å
   B: 3 O at 1.34–1.41 Å
   H: 1 O at 0.96–1.01 Å
   S: 4 O at 1.46–1.49 Å
   O: 0 to 1 S at 1.46–1.49 Å, 0 to 2 Mg at 1.95–2.09 Å, 0 to 1 B at 1.34–1.41 Å, 0 to 2 H at 0.96–1.01 Å
   F: 3 Mg at 1.94–1.99 Å
2) P2_1/c, 285.5 Å³ per formula unit, relative energy 631.0 kJ/mol; a = 12.043 Å, b = 11.429 Å, c = 8.296 Å, β = 90.1 °
   Mg: 4 O at 1.98–2.09 Å, 1 F at 1.95–1.99 Å
   B: 3 O at 1.34–1.40 Å
   H: 0 to 1 H at 0.74 Å, 0 to 1 O at 0.98–1.03 Å
   S: 4 O at 1.46–1.49 Å
   O: 0 to 1 S at 1.46–1.49 Å, 0 to 2 Mg at 1.98–2.09 Å, 0 to 1 B at 1.34–1.40 Å, 0 to 2 H at 0.98–1.03 Å
   F: 3 Mg at 1.95–1.99 Å

* * *

Crystal structures of Mg3Hg (±7 meV/atom)

1) R32, 85.4 Å³ per formula unit, relative energy 20 meV/atom
   Mg: 3 Hg at 2.78–3.10 Å, 8 Mg at 2.96–3.35 Å
   Mg: 3 Hg at 2.90 Å, 9 Mg at 3.11–3.25 Å
   Mg: 3 Hg at 2.85–3.03 Å, 8 Mg at 2.98–3.34 Å
   Mg: 8 Mg at 2.91–3.19 Å, 3 Hg at 3.03 Å
   Mg: 3 Hg at 2.78 Å, 10 Mg at 3.19–3.35 Å
   Hg: 10 Mg at 2.85–3.03 Å
   Hg: 8 Mg at 2.78–3.10 Å

2) P6_3/mmc, 81.9 Å³ per formula unit, relative energy 0 meV/atom
   Mg: 4 Hg at 3.02–3.10 Å, 8 Mg at 3.04–3.16 Å
   Hg: 12 Mg at 3.02–3.10 Å

3) Pm-3m, 82.5 Å³ per formula unit, relative energy 18 meV/atom
   Mg: 8 Mg at 3.08 Å, 4 Hg at 3.08 Å
   Hg: 12 Mg at 3.08 Å